## Crystal structures (computed, ±1.2 kcal/mol per atom)

TbCr2O2
Space group I-42d (No. 122), 40 atoms in the conventional cell
Cell: a = 9.620 Å, c = 6.204 Å
Tb ×8; neighbours 4 O at 2.29–2.31 Å
Cr ×16; neighbours 3 O at 1.98–2.33 Å, 1 Cr at 2.44 Å
O ×16; neighbours 3 Cr at 1.98–2.33 Å, 2 Tb at 2.29–2.31 Å
Volume 71.8 Å³ per formula unit, formation energy -179 kcal/mol

LiSr2V2Si4O14
Space group C2 (No. 5), 46 atoms in the conventional cell
Cell: a = 5.357 Å, b = 15.208 Å, c = 7.150 Å, β = 90.52 °
Sr ×2; neighbours 7 O at 2.22–2.72 Å
Sr ×2; neighbours 11 O at 2.77–3.30 Å
Li ×2; neighbours 4 O at 1.91–1.93 Å
V ×2; neighbours 5 O at 1.73–2.06 Å
V ×2; neighbours 5 O at 1.59–2.03 Å
Si ×4; neighbours 4 O at 1.59–1.62 Å
Si ×4; neighbours 4 O at 1.60–1.67 Å
O ×2; neighbours 2 Si at 1.67 Å, 2 Sr at 2.72 Å
O ×2; neighbours 2 Si at 1.62 Å, 2 Sr at 2.89 Å
O ×4; neighbours 2 Si at 1.59 Å
O ×4; neighbours 1 Si at 1.61 Å, 1 Li at 1.93 Å, 1 V at 2.02 Å, 1 Sr at 2.79 Å
O ×4; neighbours 1 Si at 1.61 Å, 1 V at 2.03 Å, 2 Sr at 2.58–2.82 Å
O ×2; neighbours 1 V at 1.59 Å, 1 Sr at 3.30 Å
O ×2; neighbours 1 V at 1.73 Å, 1 Sr at 2.22 Å
O ×4; neighbours 1 Si at 1.61 Å, 1 V at 2.01 Å, 2 Sr at 2.60–2.83 Å
O ×4; neighbours 1 Si at 1.60 Å, 1 Li at 1.91 Å, 1 V at 2.06 Å, 1 Sr at 2.77 Å
Volume 291.3 Å³ per formula unit, formation energy -1564 kcal/mol

MnRhZn2
Space group P4/mmm (No. 123), 4 atoms in the conventional cell
Cell: a = 3.835 Å, c = 3.779 Å
Mn ×1; neighbours 8 Zn at 2.69 Å, 4 Rh at 2.71 Å
Zn ×2; neighbours 4 Rh at 2.69 Å, 4 Mn at 2.69 Å, 4 Zn at 2.71 Å
Rh ×1; neighbours 8 Zn at 2.69 Å, 4 Mn at 2.71 Å
Volume 55.6 Å³ per formula unit, formation energy -28 kcal/mol
Same arrangement of atoms: NaCd2In

CaPrCr2O6
Space group Pc (No. 7), 20 atoms in the conventional cell
Cell: a = 5.338 Å, b = 5.401 Å, c = 9.249 Å, β = 125.26 °
Ca ×2; neighbours 10 O at 2.34–3.05 Å
Pr ×2; neighbours 12 O at 2.35–3.22 Å
Cr ×2; neighbours 6 O at 1.95–1.97 Å
Cr ×2; neighbours 6 O at 1.91–1.94 Å
O ×2; neighbours 2 Cr at 1.91–1.95 Å, 2 Pr at 2.35–3.02 Å, 2 Ca at 2.42–3.05 Å
O ×2; neighbours 2 Cr at 1.92–1.96 Å, 2 Pr at 2.36–3.21 Å, 2 Ca at 2.57–2.63 Å
O ×2; neighbours 2 Cr at 1.92–1.95 Å, 2 Pr at 2.36–3.22 Å, 2 Ca at 2.57–2.63 Å
O ×2; neighbours 2 Cr at 1.93–1.97 Å, 1 Ca at 2.36 Å, 2 Pr at 2.58–2.64 Å
O ×2; neighbours 2 Cr at 1.94–1.96 Å, 1 Ca at 2.36 Å, 2 Pr at 2.59–2.64 Å
O ×2; neighbours 2 Cr at 1.91–1.95 Å, 2 Ca at 2.34–3.04 Å, 2 Pr at 2.45–3.02 Å
Volume 108.9 Å³ per formula unit, formation energy -669 kcal/mol

Hg
Space group R-3m (No. 166), 3 atoms in the conventional cell
Cell: a = 3.481 Å, c = 6.617 Å
Hg ×3; neighbours 6 Hg at 2.98 Å
Volume 23.1 Å³ per formula unit, formation energy 0 kcal/mol

Sr3W2N4
Space group P-1 (No. 2), 18 atoms in the conventional cell
Cell: a = 6.376 Å, b = 6.446 Å, c = 8.304 Å, α = 86.26 °, β = 77.48 °, γ = 88.92 °
Sr ×2; neighbours 5 N at 2.56–2.97 Å
Sr ×2; neighbours 4 N at 2.49–2.85 Å
Sr ×2; neighbours 4 N at 2.54–2.66 Å
W ×2; neighbours 4 N at 1.93–2.13 Å, 1 W at 2.67 Å
W ×2; neighbours 4 N at 1.92–2.12 Å, 1 W at 2.87 Å
N ×2; neighbours 2 W at 1.93–2.13 Å, 3 Sr at 2.49–2.56 Å
N ×2; neighbours 2 W at 1.99–2.12 Å, 3 Sr at 2.54–2.77 Å
N ×2; neighbours 2 W at 1.92–2.06 Å, 4 Sr at 2.66–2.97 Å
N ×2; neighbours 2 W at 1.93–1.95 Å, 3 Sr at 2.62–2.96 Å
Volume 166.2 Å³ per formula unit, formation energy -96 kcal/mol

RbInBr4
Space group Pnna (No. 52), 24 atoms in the conventional cell
Cell: a = 8.028 Å, b = 10.355 Å, c = 10.442 Å
Rb ×4; neighbours 8 Br at 3.43–3.50 Å
In ×4; neighbours 4 Br at 2.50 Å
Br ×8; neighbours 1 In at 2.50 Å, 2 Rb at 3.46 Å
Br ×8; neighbours 1 In at 2.50 Å, 2 Rb at 3.43–3.50 Å
Volume 217.0 Å³ per formula unit, formation energy -189 kcal/mol

Na2O2
Space group R-3m (No. 166), 6 atoms in the conventional cell
Cell: a = 3.621 Å, c = 7.141 Å
Na ×3; neighbours 6 O at 2.41 Å
O ×3; neighbours 6 Na at 2.41 Å
Volume 54.1 Å³ per formula unit, formation energy -75 kcal/mol

---

## Crystal structure (±0.7 kcal/mol per atom)

Ca2Al4Si8O33
Space group Cm (No. 8), 94 atoms in the conventional cell
Cell: a = 14.767 Å, b = 13.024 Å, c = 7.341 Å, β = 108.80 °
Ca ×2 at 0.2512 0.0000 0.3017; neighbours 7 O at 2.29–2.92 Å
Ca ×2 at 0.7488 0.0000 0.7075; neighbours 7 O at 2.30–3.08 Å
Al ×4 at 0.3699 0.1934 0.2757; neighbours 4 O at 1.71–1.79 Å
Al ×4 at 0.6296 0.8064 0.7385; neighbours 4 O at 1.71–1.79 Å
Si ×4 at 0.2624 0.1172 0.8653; neighbours 4 O at 1.59–1.63 Å
Si ×4 at 0.7368 0.8829 0.1470; neighbours 4 O at 1.59–1.63 Å
Si ×4 at 0.4210 0.1193 0.6977; neighbours 4 O at 1.58–1.64 Å
Si ×4 at 0.5779 0.8805 0.3152; neighbours 4 O at 1.58–1.64 Å
O ×2 at 0.2439 0.0000 0.7829; neighbours 2 Si at 1.63 Å
O ×2 at 0.7563 0.0000 0.2280; neighbours 2 Si at 1.63 Å
O ×4 at 0.2859 0.1169 0.0974; neighbours 1 Si at 1.63 Å, 1 Al at 1.79 Å, 1 Ca at 2.31 Å
O ×4 at 0.7149 0.8824 0.9154; neighbours 1 Si at 1.62 Å, 1 Al at 1.79 Å, 1 Ca at 2.33 Å
O ×4 at 0.3552 0.1230 0.4711; neighbours 1 Si at 1.64 Å, 1 Al at 1.77 Å, 1 Ca at 2.29 Å
O ×4 at 0.6443 0.8754 0.5415; neighbours 1 Si at 1.64 Å, 1 Al at 1.77 Å, 1 Ca at 2.30 Å
O ×4 at 0.3556 0.1621 0.8216; neighbours 2 Si at 1.62 Å
O ×4 at 0.6427 0.8396 0.1890; neighbours 2 Si at 1.62 Å
O ×4 at 0.6688 0.6814 0.7598; neighbours 1 Si at 1.59 Å, 1 Al at 1.72 Å
O ×4 at 0.3293 0.3179 0.2581; neighbours 1 Si at 1.59 Å, 1 Al at 1.72 Å
O ×2 at 0.4475 0.0000 0.7533; neighbours 2 Si at 1.62 Å
O ×2 at 0.5506 0.0000 0.2635; neighbours 2 Si at 1.62 Å
O ×4 at 0.4853 0.1882 0.2753; neighbours 1 Si at 1.58 Å, 1 Al at 1.71 Å
O ×4 at 0.5142 0.8130 0.7383; neighbours 1 Si at 1.58 Å, 1 Al at 1.71 Å
O ×4 at 0.5062 0.4223 0.9293; neighbours 2 O at 1.46–1.48 Å
O ×2 at 0.0813 0.0000 0.9605; neighbours 2 O at 1.46 Å, 1 Ca at 2.92 Å
O ×2 at 0.9522 0.0000 0.9998; neighbours 2 O at 1.48 Å, 1 Ca at 3.08 Å
O ×2 at 0.0600 0.0000 0.4115; neighbours 2 O at 1.27 Å
O ×4 at 0.8548 0.8566 0.6250; neighbours 1 Ca at 2.63 Å
O ×4 at 0.0992 0.0826 0.3842; neighbours 1 O at 1.27 Å, 1 Ca at 2.73 Å
Volume 668.3 Å³ per formula unit, formation energy -2644 kcal/mol